# Relaxed crystal structures (calculated, from a machine-learned potential, ±0.05 eV per atom)

DyCu3Ga2
Space group P6/mmm (No. 191), 6 atoms in the conventional cell
Cell: a = 5.240 Å, c = 3.952 Å
Dy ×1 at 0.0000 0.0000 0.0000; neighbours 6 Ga at 3.03 Å, 12 Cu at 3.28 Å, 2 Dy at 3.95 Å
Ga ×2 at 0.3333 0.6667 0.0000; neighbours 6 Cu at 2.49 Å, 3 Ga at 3.03 Å, 3 Dy at 3.03 Å
Cu ×3 at 0.0000 0.5000 0.5000; neighbours 4 Ga at 2.49 Å, 4 Cu at 2.62 Å, 4 Dy at 3.28 Å
Volume 94.0 Å³ per formula unit, formation energy -2.19 eV per formula unit

---

Eu2Al3Ga
Space group R-3m (No. 166), 18 atoms in the conventional cell
Cell: a = 5.656 Å, c = 14.115 Å
Eu ×6 at 0.6667 0.3333 0.2075; neighbours 3 Ga at 3.32 Å, 9 Al at 3.34 Å, 4 Eu at 3.46–3.55 Å
Al ×9 at 0.5000 0.5000 0.0000; neighbours 4 Al at 2.83 Å, 2 Ga at 2.86 Å, 6 Eu at 3.34 Å
Ga ×3 at 0.3333 0.6667 0.1667; neighbours 6 Al at 2.86 Å, 6 Eu at 3.32 Å
Volume 130.4 Å³ per formula unit, formation energy -2.62 eV per formula unit

---

Cs2LiYCl6
Space group Fm-3m (No. 225), 40 atoms in the conventional cell
Cell: a = 10.353 Å
Cs ×8 at 0.2500 0.2500 0.7500; neighbours 12 Cl at 3.66 Å
Li ×4 at 0.0000 0.0000 0.5000; neighbours 6 Cl at 2.56 Å
Y ×4 at 0.5000 0.0000 0.5000; neighbours 6 Cl at 2.61 Å
Cl ×24 at 0.2524 0.0000 0.0000; neighbours 1 Li at 2.56 Å, 1 Y at 2.61 Å, 4 Cs at 3.66 Å
Volume 277.5 Å³ per formula unit, formation energy -25.04 eV per formula unit

---

Ag2PbO2
Space group C2/c (No. 15), 20 atoms in the conventional cell
Cell: a = 8.598 Å, b = 8.673 Å, c = 6.031 Å, β = 130.76 °
Ag ×4 at 0.0000 0.5000 0.0000; neighbours 2 O at 2.09 Å
Ag ×4 at 0.7500 0.7500 0.0000; neighbours 2 O at 2.09 Å
Pb ×4 at 0.0000 0.8776 0.7500; neighbours 4 O at 2.21–2.42 Å
O ×8 at 0.3102 0.5526 0.7440; neighbours 2 Ag at 2.09 Å, 2 Pb at 2.21–2.42 Å
Volume 85.2 Å³ per formula unit, formation energy -2.88 eV per formula unit

---

Na3AgAl3Si3BrO12
Space group Cc (No. 9), 92 atoms in the conventional cell
Cell: a = 12.566 Å, b = 12.575 Å, c = 8.893 Å, β = 90.01 °
Na ×4 at 0.4356 0.2505 0.1879; neighbours 5 O at 2.31–3.04 Å, 1 Br at 2.86 Å
Na ×4 at 0.5635 0.2498 0.6861; neighbours 5 O at 2.31–3.05 Å, 1 Br at 2.86 Å
Na ×4 at 0.2506 0.9373 0.3131; neighbours 6 O at 2.31–3.05 Å, 1 Br at 2.86 Å
Al ×4 at 0.5009 0.9996 0.7498; neighbours 4 O at 1.74 Å
Al ×4 at 0.8743 0.8758 0.5012; neighbours 4 O at 1.74 Å
Al ×4 at 0.6249 0.3749 0.0004; neighbours 4 O at 1.74 Å
Si ×4 at 0.6248 0.8748 0.5002; neighbours 4 O at 1.62 Å
Si ×4 at 0.4999 0.4997 0.2500; neighbours 4 O at 1.62 Å
Si ×4 at 0.3753 0.8748 0.0009; neighbours 4 O at 1.62 Å
Ag ×4 at 0.7502 0.9169 0.8347; neighbours 3 O at 2.43 Å, 1 Br at 2.60 Å
Br ×4 at 0.2500 0.2468 0.0015; neighbours 1 Ag at 2.60 Å, 3 Na at 2.86 Å
O ×4 at 0.6061 0.9549 0.3596; neighbours 1 Si at 1.62 Å, 1 Al at 1.74 Å, 1 Ag at 2.43 Å, 1 Na at 3.05 Å
O ×4 at 0.4548 0.1052 0.6413; neighbours 1 Si at 1.62 Å, 1 Al at 1.74 Å, 2 Na at 2.31–3.03 Å
O ×4 at 0.7443 0.8933 0.5634; neighbours 1 Si at 1.62 Å, 1 Al at 1.74 Å, 1 Ag at 2.43 Å
O ×4 at 0.3946 0.2454 0.4415; neighbours 1 Si at 1.62 Å, 1 Al at 1.74 Å, 2 Na at 2.31–3.04 Å
O ×4 at 0.5421 0.1052 0.1367; neighbours 1 Si at 1.62 Å, 1 Al at 1.74 Å, 1 Na at 2.31 Å
O ×4 at 0.6055 0.2451 0.9392; neighbours 1 Si at 1.62 Å, 1 Al at 1.74 Å, 1 Na at 2.31 Å
O ×4 at 0.8994 0.9599 0.3495; neighbours 1 Si at 1.62 Å, 1 Al at 1.74 Å, 1 Ag at 2.44 Å, 1 Na at 3.03 Å
O ×4 at 0.4623 0.4009 0.6477; neighbours 1 Si at 1.62 Å, 1 Al at 1.74 Å, 1 Na at 2.31 Å
O ×4 at 0.5403 0.3991 0.1514; neighbours 1 Si at 1.62 Å, 1 Al at 1.74 Å, 2 Na at 2.31–3.05 Å
O ×4 at 0.0994 0.9606 0.8512; neighbours 1 Si at 1.62 Å, 1 Al at 1.74 Å, 1 Na at 2.32 Å
O ×4 at 0.2551 0.8956 0.0598; neighbours 1 Si at 1.62 Å, 1 Al at 1.74 Å, 2 Na at 2.31–3.04 Å
O ×4 at 0.3962 0.9544 0.8609; neighbours 1 Si at 1.62 Å, 1 Al at 1.74 Å, 2 Na at 2.32–3.04 Å
Volume 351.3 Å³ per formula unit, formation energy -66.73 eV per formula unit

---

Na3PO12
Space group P-1 (No. 2), 64 atoms in the conventional cell
Cell: a = 5.667 Å, b = 10.395 Å, c = 18.113 Å, α = 76.51 °, β = 88.83 °, γ = 75.42 °
Na ×2 at 0.0949 0.2775 0.9708; neighbours 7 O at 2.26–3.03 Å
Na ×2 at 0.3762 0.5687 0.9148; neighbours 6 O at 2.26–2.76 Å
Na ×2 at 0.5739 0.2798 0.6478; neighbours 7 O at 2.17–2.91 Å
Na ×2 at 0.2730 0.9002 0.1779; neighbours 6 O at 2.31–2.53 Å
Na ×2 at 0.4449 0.9087 0.7678; neighbours 5 O at 2.18–2.75 Å
Na ×2 at 0.3522 0.8882 0.9708; neighbours 6 O at 2.26–2.58 Å
P ×2 at 0.0081 0.1920 0.1310; neighbours 4 O at 1.50–1.66 Å
P ×2 at 0.1403 0.2467 0.7177; neighbours 4 O at 1.49–1.77 Å
O ×2 at 0.0540 0.3255 0.0868; neighbours 1 P at 1.51 Å, 2 Na at 2.26–2.41 Å
O ×2 at 0.7367 0.2057 0.1429; neighbours 1 P at 1.52 Å, 3 Na at 2.18–2.58 Å
O ×2 at 0.0422 0.0873 0.0724; neighbours 1 O at 1.49 Å, 1 P at 1.66 Å, 3 Na at 2.32–2.50 Å
O ×2 at 0.1729 0.1172 0.1994; neighbours 1 P at 1.50 Å, 2 Na at 2.19–2.31 Å
O ×2 at 0.1693 0.3679 0.6589; neighbours 1 P at 1.49 Å, 1 Na at 2.27 Å
O ×2 at 0.3771 0.1375 0.7392; neighbours 1 P at 1.51 Å, 3 Na at 2.25–2.41 Å
O ×2 at 0.1032 0.3121 0.8002; neighbours 1 O at 1.32 Å, 1 P at 1.77 Å, 1 Na at 3.03 Å
O ×2 at 0.9162 0.1974 0.7138; neighbours 1 P at 1.49 Å, 2 Na at 2.17–2.36 Å
O ×2 at 0.8608 0.3070 0.4459; neighbours 1 O at 1.21 Å
O ×2 at 0.2977 0.0438 0.0496; neighbours 1 O at 1.49 Å, 4 Na at 2.26–2.51 Å
O ×2 at 0.6794 0.7386 0.6792; neighbours 1 O at 1.21 Å, 1 Na at 2.74 Å
O ×2 at 0.4243 0.1257 0.5589; neighbours 1 O at 1.21 Å, 1 Na at 2.80 Å
O ×2 at 0.2680 0.4432 0.4814; neighbours 1 O at 1.21 Å
O ×2 at 0.8444 0.0922 0.3518; neighbours 1 O at 1.20 Å, 1 Na at 2.75 Å
O ×2 at 0.6133 0.4564 0.2339; neighbours 1 O at 1.20 Å, 1 Na at 2.76 Å
O ×2 at 0.8538 0.2565 0.5128; neighbours 1 O at 1.21 Å, 1 Na at 2.91 Å
O ×2 at 0.4049 0.1455 0.4908; neighbours 1 O at 1.21 Å
O ×2 at 0.1270 0.3401 0.2980; neighbours 1 O at 1.21 Å
O ×2 at 0.4537 0.5463 0.2490; neighbours 1 O at 1.20 Å, 1 Na at 2.87 Å
O ×2 at 0.9934 0.7644 0.1451; neighbours 1 O at 1.32 Å, 2 Na at 2.33–2.53 Å
O ×2 at 0.5344 0.6712 0.0669; neighbours 1 O at 1.34 Å, 3 Na at 2.35–2.50 Å
O ×2 at 0.0442 0.0361 0.3809; neighbours 1 O at 1.20 Å
O ×2 at 0.6582 0.5214 0.5811; neighbours 1 O at 1.21 Å, 1 Na at 2.68 Å
O ×2 at 0.6458 0.3575 0.9676; neighbours 1 O at 1.34 Å, 4 Na at 2.34–2.54 Å
Volume 250.8 Å³ per formula unit, formation energy -17.61 eV per formula unit

---

# Relaxed crystal structures (±0.05 eV/atom)

### Tb2IrRh
Space group Fm-3m (No. 225), 16 atoms in the conventional cell
Cell: a = 6.814 Å
Tb ×8 at 0.7500 0.7500 0.7500
Ir ×4 at 0.5000 0.0000 0.5000
Rh ×4 at 0.0000 0.0000 0.5000
Volume 79.1 Å³ per formula unit, formation energy -0.796 eV/atom

---

### Li2SiO3
Space group Cmc2_1 (No. 36), 24 atoms in the conventional cell
Cell: a = 9.319 Å, b = 5.349 Å, c = 4.644 Å
Li ×8 at 0.6743 0.1559 0.9945
Si ×4 at 0.0000 0.8281 0.4987
O ×4 at 0.5000 0.3845 0.1439
O ×8 at 0.8548 0.6900 0.5819
Volume 57.9 Å³ per formula unit, formation energy -2.868 eV/atom

---

### CuAuO2
Space group C2/m (No. 12), 8 atoms in the conventional cell
Cell: a = 5.843 Å, b = 2.781 Å, c = 6.060 Å, β = 97.41 °
Cu ×2 at 0.5000 0.0000 0.0000
Au ×2 at 0.0000 0.0000 0.5000
O ×4 at 0.9052 0.0000 0.1727
Volume 48.8 Å³ per formula unit, formation energy -0.387 eV/atom

---

### Sc6Ru7Ga16
Space group Fm-3m (No. 225), 116 atoms in the conventional cell
Cell: a = 12.297 Å
Sc ×24 at 0.7799 0.0000 0.0000
Ga ×32 at 0.6568 0.6568 0.8432
Ga ×32 at 0.6235 0.6235 0.6235
Ru ×24 at 0.0000 0.7500 0.2500
Ru ×4 at 0.0000 0.5000 0.0000
Volume 464.9 Å³ per formula unit, formation energy -0.554 eV/atom
Same arrangement of atoms: Zr6Os7Ga16, Ti6Fe7Al16

---

### BaSrI4
Space group I4_1/a (No. 88), 24 atoms in the conventional cell, origin choice 2
Cell: a = 8.066 Å, c = 16.090 Å
Ba ×4 at 0.5000 0.2500 0.3750
Sr ×4 at 0.0000 0.2500 0.6250
I ×16 at 0.2509 0.0078 0.7507
Volume 261.7 Å³ per formula unit, formation energy -1.998 eV/atom

---

### Dy5Sn11
Space group Immm (No. 71), 32 atoms in the conventional cell
Cell: a = 4.304 Å, b = 4.387 Å, c = 42.439 Å
Dy ×4 at 0.5000 0.5000 0.3073
Dy ×4 at 0.5000 0.0000 0.1169
Dy ×2 at 0.0000 0.5000 0.0000
Sn ×4 at 0.0000 0.0000 0.4402
Sn ×4 at 0.0000 0.5000 0.1319
Sn ×4 at 0.0000 0.5000 0.2492
Sn ×4 at 0.0000 0.0000 0.3207
Sn ×4 at 0.0000 0.0000 0.0595
Sn ×2 at 0.0000 0.5000 0.5000
Volume 400.7 Å³ per formula unit, formation energy -0.678 eV/atom

---

### GdRh3C
Space group Pm-3m (No. 221), 5 atoms in the conventional cell
Cell: a = 4.146 Å
Gd ×1 at 0.0000 0.0000 0.0000
Rh ×3 at 0.0000 0.5000 0.5000
C ×1 at 0.5000 0.5000 0.5000
Volume 71.3 Å³ per formula unit, formation energy -0.472 eV/atom
Same arrangement of atoms: CaPd3B

---

### MgAl2O4
Space group R3m (No. 160), 42 atoms in the conventional cell
Cell: a = 5.668 Å, c = 14.008 Å
Mg ×3 at 0.0000 0.0000 0.6219
Mg ×3 at 0.3333 0.6667 0.6652
Al ×9 at 0.4956 0.5044 0.5011
Al ×3 at 0.0000 0.0000 0.3800
O ×9 at 0.1801 0.3602 0.5726
O ×3 at 0.3333 0.6667 0.4267
O ×3 at 0.6667 0.3333 0.5791
O ×9 at 0.3464 0.1732 0.4242
Volume 65.0 Å³ per formula unit, formation energy -3.379 eV/atom
Same arrangement of atoms: ZnFe2O4, CaV2O4, MgGa2O4, ZnCu2O4